Relaxed crystal structures (calculated, from a machine-learned potential, ±1.2 kcal/mol per atom)

### MgZn2
Space group P-62m (No. 189), 6 atoms in the conventional cell
Cell: a = 5.136 Å, c = 4.412 Å
Mg ×2; neighbours 9 Zn at 2.83–2.97 Å, 3 Mg at 2.97 Å
Zn ×3; neighbours 4 Zn at 2.73–2.79 Å, 4 Mg at 2.83 Å
Zn ×1; neighbours 6 Zn at 2.73 Å, 6 Mg at 2.97 Å
Volume 50.4 Å³ per formula unit, formation energy 0 kcal/mol

### Mg6Si5
Space group Cm (No. 8), 44 atoms in the conventional cell
Cell: a = 30.894 Å, b = 3.683 Å, c = 7.606 Å, β = 95.13 °
Mg ×2; neighbours 1 Si at 2.75 Å, 9 Mg at 3.08–3.28 Å
Mg ×2; neighbours 4 Si at 2.91–3.01 Å, 8 Mg at 3.19–3.26 Å
Mg ×2; neighbours 6 Si at 2.80–3.03 Å, 5 Mg at 3.26–3.51 Å
Mg ×2; neighbours 6 Si at 2.75–2.99 Å, 4 Mg at 3.26–3.43 Å
Mg ×2; neighbours 4 Si at 2.80–2.86 Å, 5 Mg at 3.22–3.43 Å
Mg ×2; neighbours 4 Si at 2.77–2.86 Å, 5 Mg at 3.17–3.26 Å
Mg ×2; neighbours 8 Si at 2.71–2.98 Å, 2 Mg at 3.20 Å
Mg ×2; neighbours 8 Si at 2.70–3.01 Å, 3 Mg at 3.19–3.51 Å
Mg ×2; neighbours 1 Si at 2.67 Å, 8 Mg at 2.94–3.32 Å
Mg ×2; neighbours 6 Si at 2.79–3.11 Å, 3 Mg at 2.94–3.28 Å
Mg ×2; neighbours 6 Si at 2.75–2.90 Å, 4 Mg at 3.06 Å
Mg ×2; neighbours 1 Si at 3.02 Å, 6 Mg at 3.07–3.32 Å
Si ×2; neighbours 2 Si at 2.37–2.42 Å, 7 Mg at 2.71–3.01 Å
Si ×2; neighbours 2 Si at 2.38–2.42 Å, 7 Mg at 2.70–3.01 Å
Si ×2; neighbours 2 Si at 2.38 Å, 5 Mg at 2.77–2.89 Å
Si ×2; neighbours 2 Si at 2.37 Å, 6 Mg at 2.67–2.88 Å
Si ×2; neighbours 2 Si at 2.43 Å, 6 Mg at 2.87–2.99 Å
Si ×2; neighbours 2 Si at 2.40 Å, 6 Mg at 2.87–3.11 Å
Si ×2; neighbours 2 Si at 2.40 Å, 6 Mg at 2.75–2.88 Å
Si ×2; neighbours 2 Si at 2.43 Å, 6 Mg at 2.75–3.02 Å
Si ×2; neighbours 3 Si at 2.37 Å, 3 Mg at 2.78–2.88 Å
Si ×2; neighbours 3 Si at 2.38 Å, 3 Mg at 2.86 Å
Volume 215.5 Å³ per formula unit, formation energy 25 kcal/mol

### K9Fe2O8
Space group C2/c (No. 15), 152 atoms in the conventional cell
Cell: a = 16.063 Å, b = 12.817 Å, c = 13.420 Å, β = 93.26 °
K ×8; neighbours 5 O at 2.60–2.77 Å
K ×4; neighbours 4 O at 2.55–2.69 Å
K ×8; neighbours 5 O at 2.71–2.93 Å
K ×8; neighbours 6 O at 2.68–3.15 Å
K ×8; neighbours 6 O at 2.68–3.01 Å
K ×8; neighbours 5 O at 2.55–3.10 Å
K ×8; neighbours 5 O at 2.61–2.89 Å
K ×8; neighbours 6 O at 2.72–3.14 Å
K ×8; neighbours 4 O at 2.61–2.71 Å
K ×4; neighbours 6 O at 2.76–2.94 Å
Fe ×8; neighbours 4 O at 1.87–1.90 Å
Fe ×8; neighbours 4 O at 1.79–1.84 Å
O ×8; neighbours 1 Fe at 1.79 Å, 6 K at 2.61–2.94 Å
O ×8; neighbours 1 Fe at 1.84 Å, 6 K at 2.68–3.15 Å
O ×8; neighbours 1 Fe at 1.79 Å, 5 K at 2.67–3.01 Å
O ×8; neighbours 1 Fe at 1.84 Å, 6 K at 2.69–3.10 Å
O ×8; neighbours 1 Fe at 1.90 Å, 7 K at 2.61–3.12 Å
O ×8; neighbours 1 Fe at 1.89 Å, 6 K at 2.55–2.96 Å
O ×8; neighbours 1 Fe at 1.87 Å, 6 K at 2.68–2.86 Å
O ×8; neighbours 1 Fe at 1.88 Å, 5 K at 2.55–3.14 Å
Volume 344.8 Å³ per formula unit, formation energy -685 kcal/mol

### W15I47
Space group C2 (No. 5), 124 atoms in the conventional cell
Cell: a = 40.259 Å, b = 9.521 Å, c = 11.979 Å, β = 104.64 °
W ×2; neighbours 4 W at 2.66 Å, 5 I at 2.77–2.78 Å
W ×4; neighbours 3 W at 2.63–2.66 Å, 5 I at 2.74–2.82 Å
W ×4; neighbours 3 W at 2.63–2.66 Å, 5 I at 2.73–2.86 Å
W ×4; neighbours 4 W at 2.66–2.68 Å, 5 I at 2.77–2.79 Å
W ×4; neighbours 3 W at 2.64–2.68 Å, 5 I at 2.72–2.80 Å
W ×4; neighbours 3 W at 2.62–2.66 Å, 5 I at 2.73–2.88 Å
W ×4; neighbours 3 W at 2.62–2.67 Å, 5 I at 2.74–2.87 Å
W ×4; neighbours 3 W at 2.62–2.66 Å, 5 I at 2.72–2.85 Å
I ×2; neighbours 1 W at 2.77 Å
I ×4; neighbours 3 W at 2.77–2.79 Å
I ×4; neighbours 2 W at 2.73 Å
I ×4; neighbours 3 W at 2.78 Å
I ×4; neighbours 2 W at 2.74 Å
I ×4; neighbours 1 W at 2.82 Å, 1 I at 3.15 Å
I ×4; neighbours 2 I at 2.77–3.15 Å
I ×4; neighbours 1 I at 2.77 Å
I ×4; neighbours 1 W at 2.86 Å, 1 I at 2.94 Å
I ×2; neighbours 2 I at 2.94 Å
I ×4; neighbours 1 W at 2.77 Å
I ×4; neighbours 1 W at 2.77 Å
I ×4; neighbours 3 W at 2.79 Å
I ×4; neighbours 2 W at 2.73 Å
I ×4; neighbours 3 W at 2.77 Å
I ×4; neighbours 2 W at 2.74 Å
I ×4; neighbours 3 W at 2.77–2.79 Å
I ×4; neighbours 2 W at 2.74 Å
I ×4; neighbours 3 W at 2.77–2.79 Å
I ×4; neighbours 2 W at 2.72 Å
I ×4; neighbours 1 W at 2.88 Å, 1 I at 2.89 Å
I ×4; neighbours 2 I at 2.89–2.97 Å
I ×4; neighbours 1 W at 2.85 Å, 1 I at 2.97 Å
I ×4; neighbours 1 W at 2.87 Å, 1 I at 2.94 Å
I ×2; neighbours 2 I at 2.94 Å
Volume 2221.4 Å³ per formula unit, formation energy -200 kcal/mol

### BaSrGdNbO6
Space group P222 (No. 16), 40 atoms in the conventional cell
Cell: a = 8.344 Å, b = 8.392 Å, c = 8.396 Å
Ba ×1; neighbours 12 O at 2.86–3.11 Å
Ba ×1; neighbours 12 O at 2.85–3.05 Å
Ba ×1; neighbours 12 O at 2.73–3.40 Å
Ba ×1; neighbours 12 O at 2.71–3.20 Å
Sr ×1; neighbours 8 O at 2.60–2.83 Å
Sr ×1; neighbours 12 O at 2.53–3.34 Å
Sr ×1; neighbours 12 O at 2.58–3.33 Å
Sr ×1; neighbours 12 O at 2.55–3.22 Å
Gd ×4; neighbours 6 O at 2.25–2.27 Å
Nb ×4; neighbours 6 O at 1.97–2.00 Å
O ×4; neighbours 1 Nb at 1.98 Å, 1 Gd at 2.26 Å, 2 Ba at 2.71–3.11 Å, 2 Sr at 2.83–3.22 Å
O ×4; neighbours 1 Nb at 2.00 Å, 1 Gd at 2.27 Å, 3 Ba at 2.73–3.20 Å, 1 Sr at 3.09 Å
O ×4; neighbours 1 Nb at 2.00 Å, 1 Gd at 2.27 Å, 2 Sr at 2.55–2.99 Å, 2 Ba at 3.01–3.40 Å
O ×4; neighbours 1 Nb at 2.00 Å, 1 Gd at 2.27 Å, 2 Sr at 2.58–3.34 Å, 2 Ba at 2.92–3.05 Å
O ×4; neighbours 1 Nb at 1.97 Å, 1 Gd at 2.25 Å, 3 Sr at 2.60–3.33 Å, 1 Ba at 2.85 Å
O ×4; neighbours 1 Nb at 1.99 Å, 1 Gd at 2.27 Å, 1 Sr at 2.53 Å, 2 Ba at 2.96–3.05 Å
Volume 147.0 Å³ per formula unit, formation energy -779 kcal/mol

### MgCu3Sn4O12
Space group Im-3 (No. 204), 40 atoms in the conventional cell
Cell: a = 7.592 Å
Mg ×2
Cu ×6; neighbours 4 O at 1.96 Å
Sn ×8; neighbours 6 O at 2.04 Å
O ×24; neighbours 1 Cu at 1.96 Å, 2 Sn at 2.04 Å
Volume 218.8 Å³ per formula unit, formation energy -762 kcal/mol
Same arrangement of atoms: ZnCu3Ni4O12, ZnCu3W4O12

* * *

Relaxed crystal structures (±0.05 eV/atom)

### PdAu3
Space group Pm-3m (No. 221), 4 atoms in the conventional cell
Cell: a = 4.008 Å
Pd ×1 at 0.5000 0.5000 0.5000; neighbours 12 Au at 2.83 Å
Au ×3 at 0.5000 0.0000 0.0000; neighbours 4 Pd at 2.83 Å, 8 Au at 2.83 Å
Volume 64.4 Å³ per formula unit, formation energy -0.089 eV/atom

---

### Sr2NiP2O8
Space group P2_1/c (No. 14), 78 atoms in the conventional cell
Cell: a = 11.633 Å, b = 9.916 Å, c = 8.978 Å, β = 97.44 °
Sr ×4 at 0.8469 0.1494 0.8337; neighbours 9 O at 2.45–3.05 Å
Sr ×4 at 0.5060 0.8849 0.3041; neighbours 9 O at 2.43–3.33 Å
Sr ×4 at 0.1889 0.2724 0.8390; neighbours 8 O at 2.49–2.97 Å
Ni ×4 at 0.6756 0.1093 0.1259; neighbours 6 O at 2.01–2.13 Å
Ni ×2 at 0.0000 0.5000 0.0000; neighbours 6 O at 2.00–2.22 Å
P ×4 at 0.0428 0.5684 0.2895; neighbours 4 O at 1.52–1.57 Å
P ×4 at 0.2872 0.9264 0.4908; neighbours 4 O at 1.52–1.55 Å
P ×4 at 0.6260 0.6012 0.4371; neighbours 4 O at 1.52–1.55 Å
O ×4 at 0.0560 0.4234 0.2303; neighbours 1 P at 1.55 Å, 1 Ni at 2.22 Å, 2 Sr at 2.59–2.81 Å
O ×4 at 0.1515 0.6181 0.3877; neighbours 1 P at 1.53 Å, 1 Ni at 2.03 Å, 2 Sr at 2.52–3.05 Å
O ×4 at 0.9364 0.5831 0.3700; neighbours 1 P at 1.52 Å, 2 Sr at 2.53–2.64 Å
O ×4 at 0.0213 0.6561 0.1428; neighbours 1 P at 1.57 Å, 1 Ni at 2.00 Å, 2 Sr at 2.45–2.57 Å
O ×4 at 0.3153 0.8119 0.3841; neighbours 1 P at 1.55 Å, 1 Ni at 2.01 Å, 2 Sr at 2.52–2.57 Å
O ×4 at 0.3736 0.0392 0.4695; neighbours 1 P at 1.53 Å, 3 Sr at 2.43–2.97 Å
O ×4 at 0.2959 0.8708 0.6495; neighbours 1 P at 1.52 Å, 1 Ni at 2.01 Å, 2 Sr at 2.77–3.33 Å
O ×4 at 0.1647 0.9799 0.4338; neighbours 1 P at 1.54 Å, 1 Ni at 2.09 Å, 2 Sr at 2.63–2.71 Å
O ×4 at 0.5014 0.8681 0.8671; neighbours 1 P at 1.53 Å, 1 Ni at 2.08 Å, 2 Sr at 2.57–2.89 Å
O ×4 at 0.6560 0.0455 0.8975; neighbours 1 P at 1.55 Å, 1 Ni at 2.13 Å, 2 Sr at 2.53–2.58 Å
O ×4 at 0.6427 0.8981 0.1117; neighbours 1 P at 1.55 Å, 1 Ni at 2.13 Å, 2 Sr at 2.50–2.58 Å
O ×4 at 0.7054 0.7922 0.8842; neighbours 1 P at 1.52 Å, 3 Sr at 2.49–2.92 Å
Volume 171.2 Å³ per formula unit, formation energy -2.879 eV/atom

---

### Li3Mo6S8
Space group P1 (No. 1), 34 atoms in the conventional cell
Cell: a = 6.564 Å, b = 6.651 Å, c = 13.117 Å, α = 91.83 °, β = 94.93 °, γ = 96.83 °
Li ×1 at 0.0211 0.3833 0.9795; neighbours 4 S at 2.36–2.41 Å
Li ×1 at 0.1335 0.9039 0.9962; neighbours 5 S at 2.43–2.84 Å
Li ×1 at 0.3256 0.9448 0.5153; neighbours 5 S at 2.40–2.91 Å
Li ×1 at 0.0172 0.0003 0.7545; neighbours 6 S at 2.37–2.86 Å
Li ×1 at 0.8647 0.1025 0.4948; neighbours 5 S at 2.42–2.77 Å
Li ×1 at 0.9931 0.0031 0.2393; neighbours 6 S at 2.37–2.85 Å
Mo ×1 at 0.2350 0.4146 0.7681; neighbours 5 S at 2.45–2.56 Å, 4 Mo at 2.62–2.67 Å
Mo ×1 at 0.2376 0.4104 0.2693; neighbours 5 S at 2.42–2.56 Å, 4 Mo at 2.63–2.69 Å
Mo ×1 at 0.4653 0.7754 0.7871; neighbours 5 S at 2.43–2.65 Å, 4 Mo at 2.65–2.70 Å
Mo ×1 at 0.4151 0.5521 0.6094; neighbours 5 S at 2.43–2.54 Å, 4 Mo at 2.62–2.70 Å
Mo ×1 at 0.4656 0.7751 0.2877; neighbours 5 S at 2.44–2.63 Å, 4 Mo at 2.66–2.69 Å
Mo ×1 at 0.4213 0.5507 0.1114; neighbours 5 S at 2.45–2.56 Å, 4 Mo at 2.61–2.69 Å
Mo ×1 at 0.5933 0.4570 0.8788; neighbours 5 S at 2.45–2.57 Å, 4 Mo at 2.63–2.68 Å
Mo ×1 at 0.5426 0.2357 0.7020; neighbours 5 S at 2.43–2.64 Å, 4 Mo at 2.65–2.68 Å
Mo ×1 at 0.5945 0.4568 0.3801; neighbours 5 S at 2.45–2.54 Å, 4 Mo at 2.62–2.70 Å
Mo ×1 at 0.5501 0.2302 0.2030; neighbours 5 S at 2.40–2.61 Å, 4 Mo at 2.67–2.70 Å
Mo ×1 at 0.7743 0.5970 0.7198; neighbours 5 S at 2.41–2.56 Å, 4 Mo at 2.63–2.68 Å
Mo ×1 at 0.7759 0.5946 0.2220; neighbours 5 S at 2.44–2.56 Å, 4 Mo at 2.61–2.68 Å
S ×1 at 0.1413 0.7183 0.6770; neighbours 2 Li at 2.37–2.91 Å, 4 Mo at 2.43–2.56 Å
S ×1 at 0.1421 0.7154 0.1781; neighbours 2 Li at 2.40–2.73 Å, 4 Mo at 2.44–2.56 Å
S ×1 at 0.2940 0.6230 0.9280; neighbours 2 Li at 2.41–2.43 Å, 4 Mo at 2.43–2.56 Å
S ×1 at 0.2022 0.2212 0.6039; neighbours 3 Li at 2.40–2.78 Å, 3 Mo at 2.45–2.47 Å
S ×1 at 0.2897 0.6173 0.4264; neighbours 1 Li at 2.41 Å, 4 Mo at 2.42–2.54 Å
S ×1 at 0.2126 0.2116 0.1065; neighbours 3 Li at 2.40–2.67 Å, 3 Mo at 2.44–2.49 Å
S ×1 at 0.3717 0.1279 0.8575; neighbours 4 Mo at 2.47–2.65 Å, 2 Li at 2.62–2.84 Å
S ×1 at 0.3765 0.1261 0.3567; neighbours 2 Li at 2.46–2.85 Å, 4 Mo at 2.47–2.63 Å
S ×1 at 0.6364 0.8850 0.6319; neighbours 4 Mo at 2.49–2.64 Å, 3 Li at 2.52–2.86 Å
S ×1 at 0.6377 0.8805 0.1343; neighbours 4 Mo at 2.46–2.61 Å, 1 Li at 2.63 Å
S ×1 at 0.8033 0.7918 0.8843; neighbours 3 Mo at 2.45–2.47 Å, 2 Li at 2.53–2.63 Å
S ×1 at 0.7186 0.3907 0.5629; neighbours 4 Mo at 2.41–2.54 Å, 1 Li at 2.42 Å
S ×1 at 0.8009 0.7912 0.3853; neighbours 3 Mo at 2.44–2.46 Å, 2 Li at 2.45–2.72 Å
S ×1 at 0.7176 0.3836 0.0639; neighbours 1 Li at 2.36 Å, 4 Mo at 2.40–2.57 Å
S ×1 at 0.8676 0.2916 0.8084; neighbours 2 Li at 2.39–2.41 Å, 4 Mo at 2.43–2.56 Å
S ×1 at 0.8720 0.2906 0.3134; neighbours 2 Li at 2.37–2.73 Å, 4 Mo at 2.44–2.56 Å
Volume 283.0 Å³ per formula unit, formation energy -0.995 eV/atom

---

### LuCuPb
Space group P6_3mc (No. 186), 6 atoms in the conventional cell
Cell: a = 4.484 Å, c = 7.135 Å
Lu ×2 at 0.0000 0.0000 0.5008; neighbours 6 Cu at 2.87–3.48 Å, 6 Pb at 3.06–3.23 Å, 8 Lu at 3.57–4.48 Å
Cu ×2 at 0.3333 0.6667 0.8267; neighbours 4 Pb at 2.68–2.87 Å, 6 Lu at 2.87–3.48 Å
Pb ×2 at 0.6667 0.3333 0.7295; neighbours 4 Cu at 2.68–2.87 Å, 6 Lu at 3.06–3.23 Å
Volume 62.1 Å³ per formula unit, formation energy -0.512 eV/atom

---

### Na6Ga2Ta2Si5SO24
Space group P1 (No. 1), 120 atoms in the conventional cell
Cell: a = 8.808 Å, b = 8.835 Å, c = 21.801 Å, α = 89.53 °, β = 89.85 °, γ = 60.14 °
Na: neighbours 5 to 8 O at 2.23–3.04 Å
Ta: neighbours 6 O at 1.86–2.21 Å
Ga: neighbours 5 to 6 O at 1.83–2.19 Å
Si: neighbours 4 O at 1.57–1.68 Å
S: neighbours 4 O at 1.44–1.50 Å
O: neighbours 0 to 1 Si at 1.57–1.68 Å, 0 to 1 Ga at 1.83–2.19 Å, 0 to 3 Na at 2.23–3.04 Å, 0 to 1 Ta at 1.86–2.21 Å, 0 to 1 S at 1.44–1.50 Å
Volume 490.4 Å³ per formula unit, formation energy -2.667 eV/atom

---

### NiH10C4N8S2
Space group C2/c (No. 15), 100 atoms in the conventional cell
Cell: a = 14.693 Å, b = 7.881 Å, c = 8.977 Å, β = 112.85 °
Ni ×4 at 0.0000 0.1005 0.2500; neighbours 4 N at 1.86 Å
H ×8 at 0.9327 0.8113 0.2726; neighbours 1 N at 1.02 Å
H ×8 at 0.7893 0.1116 0.4625; neighbours 1 N at 1.02 Å
H ×8 at 0.9832 0.3840 0.3592; neighbours 1 N at 1.02 Å
H ×8 at 0.8210 0.7050 0.3610; neighbours 1 N at 1.01 Å
H ×8 at 0.7429 0.8484 0.3949; neighbours 1 N at 1.01 Å
C ×8 at 0.8615 0.9533 0.3651; neighbours 3 N at 1.30–1.37 Å
C ×8 at 0.8894 0.2579 0.4154; neighbours 2 N at 1.30–1.38 Å, 1 S at 1.73 Å
S ×8 at 0.8692 0.4205 0.5276; neighbours 1 C at 1.73 Å
N ×8 at 0.9294 0.9333 0.3075; neighbours 1 H at 1.02 Å, 1 C at 1.30 Å, 1 Ni at 1.87 Å
N ×8 at 0.8400 0.1085 0.4110; neighbours 1 H at 1.02 Å, 2 C at 1.37 Å
N ×8 at 0.9483 0.2693 0.3391; neighbours 1 H at 1.02 Å, 1 C at 1.30 Å, 1 Ni at 1.86 Å
N ×8 at 0.8097 0.8238 0.3924; neighbours 2 H at 1.01 Å, 1 C at 1.35 Å
Volume 239.5 Å³ per formula unit, formation energy -0.140 eV/atom